Average voltages against K, lowest structures at 0 K (calculated, ±0.12 V)

composition without K  step          K per unit of it  voltage against K metal (V)
VF4                    VF4 to KVF4   0 to 1            4.84
WF6                    WF6 to K3WF6  0 to 3            2.64